Crystal structures of Ba3SrNb2O9 (calculated, from a machine-learned potential, ±7 meV/atom)

1) P6_3/mmc, 244.7 Å³ per formula unit, relative energy 12 meV/atom
   Ba: 12 O at 2.93–2.99 Å
   Ba: 9 O at 2.73–3.01 Å
   Sr: 6 O at 2.41 Å
   Nb: 6 O at 1.87–2.15 Å
   O: 2 Nb at 2.15 Å, 4 Ba at 2.73–2.99 Å
   O: 1 Nb at 1.87 Å, 1 Sr at 2.41 Å, 3 Ba at 2.93–3.01 Å

2) P-3m1, 230.5 Å³ per formula unit, relative energy 4 meV/atom
   Ba: 12 O at 2.90–2.96 Å
   Ba: 12 O at 2.84–3.45 Å
   Sr: 6 O at 2.37 Å
   Nb: 6 O at 1.89–2.13 Å
   O: 1 Nb at 1.89 Å, 1 Sr at 2.37 Å, 4 Ba at 2.90–3.45 Å
   O: 2 Nb at 2.13 Å, 4 Ba at 2.84–2.96 Å

3) P6_3/m, 243.6 Å³ per formula unit, relative energy 0 meV/atom
   Ba: 12 O at 2.76–3.29 Å
   Ba: 9 O at 2.68–3.40 Å
   Sr: 6 O at 2.43 Å
   Nb: 6 O at 1.88–2.14 Å
   O: 2 Nb at 2.14 Å, 4 Ba at 2.76–3.29 Å
   O: 1 Nb at 1.88 Å, 1 Sr at 2.43 Å, 3 Ba at 2.68–3.40 Å

* * *

Crystal structures of Ba3SrTa2O9 (±2 kcal/mol)

1) P6_3/mmc, 245.2 Å³ per formula unit, relative energy 5.7 kcal/mol; a = 5.988 Å, c = 15.792 Å
   Ba (0.000, 0.000, 0.750): 12 O at 2.94–3.00 Å
   Ba (0.667, 0.333, 0.376): 9 O at 2.76–3.01 Å
   Sr (0.000, 0.000, 0.500): 6 O at 2.41 Å
   Ta (0.667, 0.333, 0.656): 6 O at 1.88–2.14 Å
   O (0.966, 0.483, 0.750): 2 Ta at 2.14 Å, 4 Ba at 2.76–3.00 Å
   O (0.344, 0.172, 0.898): 1 Ta at 1.88 Å, 1 Sr at 2.41 Å, 3 Ba at 2.94–3.01 Å

2) P6_3/m, 244.0 Å³ per formula unit, relative energy 0.6 kcal/mol; a = 6.048 Å, c = 15.408 Å
   Ba (0.000, 0.000, 0.250): 12 O at 2.76–3.31 Å
   Ba (0.333, 0.667, 0.120): 9 O at 2.67–3.42 Å
   Sr (0.000, 0.000, 0.000): 6 O at 2.43 Å
   Ta (0.333, 0.667, 0.846): 6 O at 1.89–2.13 Å
   O (0.567, 0.043, 0.250): 2 Ta at 2.13 Å, 4 Ba at 2.76–3.31 Å
   O (0.761, 0.647, 0.099): 1 Ta at 1.89 Å, 1 Sr at 2.43 Å, 3 Ba at 2.67–3.42 Å

3) P-3m1, 229.5 Å³ per formula unit, relative energy 0.0 kcal/mol; a = 5.933 Å, c = 7.530 Å
   Ba (0.333, 0.667, 0.688): 12 O at 2.90–3.33 Å
   Ba (0.000, 0.000, 0.000): 12 O at 2.91–2.97 Å
   Sr (0.000, 0.000, 0.500): 6 O at 2.36 Å
   Ta (0.333, 0.667, 0.165): 6 O at 1.90–2.12 Å
   O (0.500, 0.500, 0.000): 2 Ta at 2.12 Å, 4 Ba at 2.90–2.97 Å
   O (0.822, 0.178, 0.700): 1 Ta at 1.90 Å, 1 Sr at 2.36 Å, 4 Ba at 2.91–3.33 Å

* * *

Crystal structures of Ba3Th (±0.6 kcal/mol)

1) P6_3/mmc, 191.8 Å³ per formula unit, energy above the lowest 0.0 kcal/mol
   Ba: 8 Ba at 3.93–4.33 Å, 4 Th at 3.96–4.13 Å
   Th: 12 Ba at 3.96–4.13 Å
2) Pm-3m, 191.5 Å³ per formula unit, energy above the lowest 1.8 kcal/mol
   Ba: 4 Th at 4.08 Å, 8 Ba at 4.08 Å
   Th: 12 Ba at 4.08 Å

* * *

Crystal structures of Ba3Ti2N4 (±1.4 kcal/mol)

a) C2/c, 165.5 Å³ per formula unit, relative energy 12.0 kcal/mol; a = 12.308 Å, b = 9.100 Å, c = 5.914 Å, β = 92.1 °
   Ba (0.617, 0.362, 0.050): 7 N at 2.79–3.61 Å
   Ba (0.500, 0.096, 0.750): 6 N at 2.79–3.05 Å
   Ti (0.293, 0.883, 0.574): 4 N at 1.95–2.04 Å, 1 Ti at 2.77 Å
   N (0.644, 0.312, 0.528): 2 Ti at 1.95–2.04 Å, 5 Ba at 2.87–3.25 Å
   N (0.319, 0.941, 0.889): 2 Ti at 1.95 Å, 5 Ba at 2.79–3.61 Å

b) Pnna, 168.8 Å³ per formula unit, relative energy 0.0 kcal/mol; a = 6.279 Å, b = 10.530 Å, c = 10.212 Å
   Ba (0.117, 0.659, 0.420): 6 N at 2.74–3.42 Å
   Ba (0.250, 0.000, 0.400): 6 N at 2.91–3.07 Å
   Ti (0.250, 0.000, 0.734): 4 N at 1.95 Å, 2 Ti at 2.72 Å
   Ti (0.142, 0.750, 0.750): 4 N at 1.99–2.05 Å, 2 Ti at 2.72 Å
   N (0.333, 0.851, 0.634): 2 Ti at 1.95–1.99 Å, 5 Ba at 2.75–3.42 Å
   N (0.021, 0.914, 0.829): 2 Ti at 1.96–2.05 Å, 4 Ba at 2.74–3.03 Å

* * *

Crystal structures of Ba3TiNb4O15 (±7 meV/atom)

A) P4bm, 312.4 Å³ per formula unit, energy above the lowest 0 meV/atom; a = 12.474 Å, c = 4.015 Å
   Ba: 12 to 15 O at 2.74–3.45 Å
   Ti: 6 O at 1.72–2.29 Å
   Nb: 6 O at 1.86–2.16 Å
   O: 0 to 2 Nb at 1.86–2.16 Å, 2 to 4 Ba at 2.74–3.45 Å, 0 to 2 Ti at 1.72–2.29 Å

B) Pc, 313.7 Å³ per formula unit, energy above the lowest 5 meV/atom; a = 4.012 Å, b = 12.501 Å, c = 12.509 Å, β = 90.0 °
   Ba: 12 to 14 O at 2.72–3.64 Å
   Ti: 6 O at 1.76–2.25 Å
   Nb: 6 O at 1.83–2.19 Å
   O: 0 to 2 Ti at 1.76–2.25 Å, 2 to 4 Ba at 2.72–3.64 Å, 0 to 2 Nb at 1.83–2.19 Å

* * *

Crystal structures of Ba3V2N4 (±1.4 kcal/mol)

1) Imma, 178.3 Å³ per formula unit, relative energy 1.2 kcal/mol
   Ba: 5 N at 2.72–2.96 Å
   Ba: 6 N at 3.03–3.18 Å
   V: 4 N at 1.85–1.94 Å, 1 V at 2.59 Å
   N: 2 V at 1.87–1.94 Å, 4 Ba at 2.72–3.03 Å
   N: 2 V at 1.85 Å, 4 Ba at 2.89–3.18 Å
2) Pnna, 159.5 Å³ per formula unit, relative energy 0.0 kcal/mol
   Ba: 6 N at 2.70–3.34 Å
   Ba: 6 N at 2.85–3.04 Å
   V: 4 N at 1.88 Å, 2 V at 2.63 Å
   V: 4 N at 1.95–2.02 Å, 2 V at 2.63 Å
   N: 2 V at 1.89–1.95 Å, 5 Ba at 2.70–3.34 Å
   N: 2 V at 1.88–2.02 Å, 4 Ba at 2.71–3.04 Å